## Crystal structures (calculated, ±0.03 eV/atom)

### Na5Mn7O15
Space group P1 (No. 1), 27 atoms in the conventional cell
Cell: a = 6.160 Å, b = 6.189 Å, c = 9.958 Å, α = 72.87 °, β = 88.26 °, γ = 60.96 °
Na ×1 at 0.1901 0.1244 0.5750; neighbours 4 O at 2.13–2.21 Å
Na ×1 at 0.3219 0.8712 0.9236; neighbours 4 O at 2.13–2.23 Å
Na ×1 at 0.7569 0.9936 0.7420; neighbours 5 O at 2.16–2.34 Å
Na ×1 at 0.7137 0.0795 0.0831; neighbours 4 O at 2.12–2.17 Å
Na ×1 at 0.7866 0.9069 0.4329; neighbours 3 O at 2.17–2.21 Å
Mn ×1 at 0.0137 0.4721 0.9957; neighbours 6 O at 1.87–2.00 Å
Mn ×1 at 0.2991 0.4658 0.7648; neighbours 5 O at 1.73–1.93 Å
Mn ×1 at 0.4869 0.5350 0.4975; neighbours 6 O at 1.85–1.99 Å
Mn ×1 at 0.2467 0.0043 0.2478; neighbours 6 O at 1.89–1.96 Å
Mn ×1 at 0.7547 0.4748 0.7574; neighbours 5 O at 1.86–2.04 Å
Mn ×1 at 0.2494 0.5008 0.2482; neighbours 6 O at 1.90–2.34 Å
Mn ×1 at 0.7496 0.5017 0.2474; neighbours 6 O at 1.93–2.32 Å
O ×1 at 0.1279 0.6774 0.8712; neighbours 2 Mn at 1.83–1.88 Å, 2 Na at 2.22–2.25 Å
O ×1 at 0.1022 0.3060 0.8431; neighbours 3 Mn at 1.93–2.00 Å, 1 Na at 2.23 Å
O ×1 at 0.5951 0.2632 0.8616; neighbours 2 Mn at 1.73–2.04 Å, 2 Na at 2.12–2.16 Å
O ×1 at 0.4110 0.6936 0.6501; neighbours 3 Mn at 1.93–1.99 Å, 1 Na at 2.21 Å
O ×1 at 0.1640 0.2463 0.3493; neighbours 3 Mn at 1.90–2.31 Å, 1 Na at 2.13 Å
O ×1 at 0.3700 0.3318 0.6150; neighbours 2 Mn at 1.85 Å, 2 Na at 2.18–2.33 Å
O ×1 at 0.8054 0.3426 0.6048; neighbours 2 Mn at 1.88 Å, 2 Na at 2.15–2.34 Å
O ×1 at 0.3235 0.2369 0.1127; neighbours 3 Mn at 1.89–2.29 Å, 1 Na at 2.16 Å
O ×1 at 0.7044 0.6647 0.8805; neighbours 2 Mn at 1.86 Å, 2 Na at 2.17–2.26 Å
O ×1 at 0.1689 0.7718 0.3863; neighbours 3 Mn at 1.90–2.34 Å, 1 Na at 2.17 Å
O ×1 at 0.5849 0.7571 0.3501; neighbours 3 Mn at 1.96–1.99 Å, 1 Na at 2.17 Å
O ×1 at 0.3315 0.7580 0.1484; neighbours 3 Mn at 1.90–2.32 Å, 1 Na at 2.13 Å
O ×1 at 0.5794 0.3385 0.3661; neighbours 3 Mn at 1.93–2.00 Å, 1 Na at 2.21 Å
O ×1 at 0.9216 0.6610 0.1291; neighbours 3 Mn at 1.92–1.99 Å, 1 Na at 2.16 Å
O ×1 at 0.9127 0.2522 0.1432; neighbours 3 Mn at 1.95–2.00 Å, 1 Na at 2.17 Å
Volume 314.3 Å³ per formula unit, formation energy -1.902 eV/atom

### Na2MnO4
Space group Ama2 (No. 40), 28 atoms in the conventional cell
Cell: a = 7.114 Å, b = 9.138 Å, c = 5.810 Å
Na ×4 at 0.2500 0.3186 0.9961; neighbours 6 O at 2.29–2.97 Å
Na ×4 at 0.5000 0.5000 0.4990; neighbours 6 O at 2.33–2.39 Å
Mn ×4 at 0.7500 0.3518 0.0008; neighbours 4 O at 1.64–1.66 Å
O ×4 at 0.7500 0.4562 0.7663; neighbours 1 Mn at 1.66 Å, 4 Na at 2.39–2.96 Å
O ×8 at 0.0595 0.7491 0.0033; neighbours 1 Mn at 1.64 Å, 2 Na at 2.29–2.33 Å
O ×4 at 0.7500 0.4595 0.2319; neighbours 1 Mn at 1.66 Å, 4 Na at 2.39–2.97 Å
Volume 94.4 Å³ per formula unit, formation energy -1.648 eV/atom